Mixtures of solids and their lowest-energy products at 0 K (calculated, machine-learned potential)

Sm2O3 + Ru: no products of lower energy found
CeN + Zr3N4: no products of lower energy found
Ho2Se3 + Pm2Se3: no products of lower energy found
SnBr4 + GaBr3: no products of lower energy found

---

CaSe + Ag: no products of lower energy found
Cs2O + 2 UO3 -> Cs2U2O7   -4.41 ± 0.18 eV
2 BiCl3 + 3 Mn -> 2 Bi + 3 MnCl2   -7.32 ± 0.2 eV
Al2Te3 + Lu2Te3: no products of lower energy found
Ag2Te + Os: no products of lower energy found
OsCl4 + 4 Cs -> Os + 4 CsCl   -15.91 ± 0.18 eV

---

2 HI + Sn -> H2 + SnI2
Formation energies (eV): HI 0.00; Sn 0.00; H2 0.00; SnI2 -1.56.
ΔE = 1×(0.00) + 1×(-1.56) − 2×(0.00) − 1×(0.00) = -1.56 ± 0.3 eV

RuS2 + 2 Zn -> Ru + 2 ZnS
Formation energies (eV): RuS2 -2.100; Zn 0.000; Ru 0.000; ZnS -2.093.
ΔE = 1×(0.000) + 2×(-2.093) − 1×(-2.100) − 2×(0.000) ≈ -2.09 ± 0.17 eV

AgCl + CoCl2: no products of lower energy found

Lu2S3 + Bi: no products of lower energy found

Lu2Te3 + Tl: no products of lower energy found

Hf3N4 + LuN: no products of lower energy found

YCl3 + Al: no products of lower energy found

14 Ag2S + 7 SiS2 -> 2 Ag10Si3S11 + Ag8SiS6
Formation energies (eV): Ag2S -0.3085; SiS2 -2.3594; Ag10Si3S11 -9.8134; Ag8SiS6 -4.4577.
ΔE = 2×(-9.8134) + 1×(-4.4577) − 14×(-0.3085) − 7×(-2.3594) ≈ -3.25 ± 0.9 eV

---

NdBr3 + EuBr3: no products of lower energy found
NbI5 + ErI3: no products of lower energy found